Relaxed crystal structures (computed, ±0.07 eV per atom)

MgTi4S8
Space group F-43m (No. 216), 52 atoms in the conventional cell
Cell: a = 10.041 Å
Mg ×4 at 0.2500 0.2500 0.2500
Ti ×16 at 0.1328 0.6328 0.3672
S ×16 at 0.1142 0.1142 0.1142
S ×16 at 0.1282 0.8718 0.3718
Volume 253.1 Å³ per formula unit, formation energy -19.49 eV per formula unit
Same arrangement of atoms: MgCo4O8, ZnV4S8, MgV4S8, Al4CrS8

La2AgTl
Space group Fm-3m (No. 225), 16 atoms in the conventional cell
Cell: a = 7.751 Å
La ×8 at 0.2500 0.7500 0.7500
Tl ×4 at 0.0000 0.0000 0.5000
Ag ×4 at 0.5000 0.5000 0.0000
Volume 116.4 Å³ per formula unit, formation energy -1.58 eV per formula unit
Same arrangement of atoms: Sc2AuGa, Gd2AgHg, Ho2PtZn, Gd2ZnIn

K2CoWP2O10
Space group P4_12_12 (No. 92), 64 atoms in the conventional cell
Cell: a = 9.158 Å, c = 10.726 Å
K ×8 at 0.7107 0.9997 0.9569
Co ×4 at 0.8618 0.1382 0.2500
P ×8 at 0.6766 0.8296 0.2541
W ×4 at 0.3888 0.6112 0.2500
O ×8 at 0.7797 0.7584 0.6273
O ×8 at 0.0029 0.9556 0.6187
O ×8 at 0.2162 0.4864 0.2230
O ×8 at 0.2392 0.7552 0.6058
O ×8 at 0.3165 0.0076 0.7336
Volume 224.9 Å³ per formula unit, formation energy -38.09 eV per formula unit
Same arrangement of atoms: K2NiWP2O10

Li5Fe2C2P2O14
Space group Pm (No. 6), 25 atoms in the conventional cell
Cell: a = 4.922 Å, b = 6.343 Å, c = 8.330 Å, β = 95.09 °
Li ×2 at 0.7479 0.7612 0.2485
Li ×2 at 0.2547 0.2592 0.7507
Li ×1 at 0.7776 0.5000 0.9027
Fe ×1 at 0.2087 0.5000 0.3400
Fe ×1 at 0.7854 0.0000 0.6606
P ×1 at 0.2584 0.0000 0.4162
P ×1 at 0.7124 0.5000 0.5871
C ×1 at 0.3071 0.5000 0.0414
C ×1 at 0.7183 0.0000 0.9510
O ×1 at 0.0583 0.5000 0.0731
O ×1 at 0.6723 0.0000 0.0965
O ×1 at 0.4959 0.5000 0.1591
O ×2 at 0.1558 0.8073 0.3228
O ×1 at 0.8120 0.5000 0.4209
O ×1 at 0.5761 0.0000 0.4451
O ×1 at 0.3997 0.5000 0.5762
O ×1 at 0.1569 0.0000 0.5875
O ×2 at 0.8231 0.3114 0.6914
O ×1 at 0.5179 0.0000 0.8337
O ×1 at 0.3740 0.5000 0.8957
O ×1 at 0.9568 0.0000 0.8993
Volume 259.0 Å³ per formula unit, formation energy -54.51 eV per formula unit

ThNi3Al2
Space group P6/mmm (No. 191), 6 atoms in the conventional cell
Cell: a = 5.317 Å, c = 3.799 Å
Th ×1 at 0.0000 0.0000 0.0000
Al ×2 at 0.3333 0.6667 0.0000
Ni ×3 at 0.5000 0.0000 0.5000
Volume 93.0 Å³ per formula unit, formation energy -3.27 eV per formula unit
Same arrangement of atoms: NdPt3Ga2, UCu3Ga2, PrCo3Ga2

BaBr2O
Space group Pnma (No. 62), 16 atoms in the conventional cell
Cell: a = 9.079 Å, b = 4.555 Å, c = 10.586 Å
Ba ×4 at 0.2296 0.2500 0.3880
Br ×4 at 0.1265 0.7500 0.6015
Br ×4 at 0.0598 0.7500 0.1646
O ×4 at 0.3639 0.7500 0.3594
Volume 109.4 Å³ per formula unit, formation energy -7.21 eV per formula unit